# Relaxed crystal structures (computed, ±0.05 eV/atom)

MgPm2Si
Space group Fm-3m (No. 225), 16 atoms in the conventional cell
Cell: a = 7.260 Å
Pm ×8 at 0.2500 0.2500 0.2500; neighbours 4 Si at 3.14 Å, 4 Mg at 3.14 Å, 6 Pm at 3.63 Å
Mg ×4 at 0.5000 0.5000 0.5000; neighbours 8 Pm at 3.14 Å
Si ×4 at 0.5000 0.5000 0.0000; neighbours 8 Pm at 3.14 Å
Volume 95.7 Å³ per formula unit, formation energy -0.340 eV/atom
Same arrangement of atoms: Ca2CdGa, Eu2RhCu, Yb2AuAs, Sm2AgTl

---

TbCo8Ga4
Space group I4/mmm (No. 139), 26 atoms in the conventional cell
Cell: a = 8.376 Å, c = 4.904 Å
Tb ×2 at 0.5000 0.5000 0.5000; neighbours 4 Ga at 2.88 Å, 16 Co at 3.10–3.21 Å
Ga ×8 at 0.0000 0.3441 0.0000; neighbours 8 Co at 2.55–2.64 Å, 1 Ga at 2.61 Å, 1 Tb at 2.88 Å
Co ×8 at 0.0000 0.7738 0.5000; neighbours 6 Co at 2.43–2.68 Å, 4 Ga at 2.64 Å, 2 Tb at 3.10 Å
Co ×8 at 0.7500 0.7500 0.7500; neighbours 6 Co at 2.43–2.45 Å, 4 Ga at 2.55 Å, 2 Tb at 3.21 Å
Volume 172.0 Å³ per formula unit, formation energy -0.219 eV/atom
Same arrangement of atoms: TbFe8Al4, ErFe8Al4, YFe8Al4

---

Mn6O7F5
Space group P1 (No. 1), 36 atoms in the conventional cell
Cell: a = 4.554 Å, b = 5.509 Å, c = 14.925 Å, α = 89.70 °, β = 87.52 °, γ = 88.63 °
Mn ×1 at 0.9471 0.1563 0.5894; neighbours 3 O at 1.79–2.06 Å, 3 F at 1.93–2.12 Å
Mn ×1 at 0.9726 0.8226 0.7510; neighbours 3 O at 2.05–2.15 Å, 3 F at 2.08–2.23 Å
Mn ×1 at 0.9926 0.1827 0.9181; neighbours 3 O at 2.02–2.07 Å, 3 F at 2.10–2.21 Å
Mn ×1 at 0.0010 0.1710 0.2561; neighbours 4 O at 1.88–2.11 Å, 2 F at 2.00–2.23 Å
Mn ×1 at 0.0082 0.8420 0.4230; neighbours 3 O at 1.91–1.94 Å, 3 F at 2.00–2.10 Å
Mn ×1 at 0.9538 0.8483 0.0879; neighbours 3 O at 1.84–2.09 Å, 3 F at 1.97–2.31 Å
Mn ×1 at 0.5044 0.3446 0.4142; neighbours 4 O at 1.92–1.97 Å, 2 F at 2.07 Å
Mn ×1 at 0.5309 0.3586 0.0788; neighbours 4 O at 1.79–1.88 Å, 2 F at 1.98–2.04 Å
Mn ×1 at 0.5043 0.3751 0.7482; neighbours 4 O at 1.82–1.88 Å, 2 F at 1.97 Å
Mn ×1 at 0.4873 0.6156 0.9156; neighbours 4 O at 1.81–1.90 Å, 2 F at 1.96–1.98 Å
Mn ×1 at 0.5096 0.6430 0.5732; neighbours 4 O at 1.80–1.89 Å, 2 F at 1.98–2.07 Å
Mn ×1 at 0.5269 0.6406 0.2475; neighbours 3 O at 1.84–1.98 Å, 3 F at 1.95–2.15 Å
O ×1 at 0.7457 0.1298 0.6946; neighbours 3 Mn at 1.79–2.15 Å
O ×1 at 0.7986 0.1080 0.3661; neighbours 3 Mn at 1.88–1.96 Å
O ×1 at 0.7581 0.1107 0.0367; neighbours 3 Mn at 1.79–2.07 Å
O ×1 at 0.7565 0.8675 0.5285; neighbours 3 Mn at 1.80–2.06 Å
O ×1 at 0.7911 0.8971 0.2015; neighbours 3 Mn at 1.84–2.00 Å
O ×1 at 0.7206 0.4047 0.8473; neighbours 3 Mn at 1.82–2.04 Å
O ×1 at 0.6950 0.6076 0.6832; neighbours 3 Mn at 1.82–2.05 Å
O ×1 at 0.7086 0.3843 0.5244; neighbours 3 Mn at 1.81–1.94 Å
O ×1 at 0.7387 0.4102 0.1810; neighbours 3 Mn at 1.84–2.11 Å
O ×1 at 0.7267 0.5930 0.0164; neighbours 3 Mn at 1.82–2.09 Å
O ×1 at 0.3024 0.3758 0.9770; neighbours 3 Mn at 1.81–2.02 Å
O ×1 at 0.2688 0.6017 0.8137; neighbours 3 Mn at 1.86–2.05 Å
O ×1 at 0.2820 0.6164 0.4721; neighbours 3 Mn at 1.88–1.97 Å
O ×1 at 0.3006 0.3797 0.3051; neighbours 3 Mn at 1.92–1.97 Å
F ×1 at 0.7281 0.8838 0.8702; neighbours 3 Mn at 1.96–2.20 Å
F ×1 at 0.7816 0.6020 0.3555; neighbours 3 Mn at 2.00–2.09 Å
F ×1 at 0.2514 0.3958 0.6431; neighbours 3 Mn at 1.99–2.12 Å
F ×1 at 0.2627 0.6282 0.1316; neighbours 3 Mn at 1.97–2.15 Å
F ×1 at 0.2471 0.1213 0.7994; neighbours 3 Mn at 1.97–2.23 Å
F ×1 at 0.2160 0.1254 0.4864; neighbours 3 Mn at 1.93–2.10 Å
F ×1 at 0.2346 0.8833 0.6317; neighbours 3 Mn at 1.98–2.13 Å
F ×1 at 0.2181 0.8599 0.9744; neighbours 3 Mn at 1.98–2.21 Å
F ×1 at 0.2532 0.1405 0.1430; neighbours 3 Mn at 1.98–2.31 Å
F ×1 at 0.2751 0.8729 0.3140; neighbours 3 Mn at 1.95–2.23 Å
Volume 187.0 Å³ per formula unit, formation energy -2.214 eV/atom

---

Dy5Co19P12
Space group P-62m (No. 189), 36 atoms in the conventional cell
Cell: a = 11.976 Å, c = 3.655 Å
Dy ×2 at 0.6667 0.3333 0.5000; neighbours 6 P at 2.80 Å, 12 Co at 2.98–3.51 Å, 2 Dy at 3.66 Å
Dy ×3 at 0.1863 0.1863 0.0000; neighbours 8 P at 2.83–3.65 Å, 10 Co at 2.88–3.09 Å, 4 Dy at 3.66–3.87 Å
Co ×3 at 0.5523 0.5523 0.5000; neighbours 5 P at 2.23–2.58 Å, 8 Co at 2.65–2.74 Å, 2 Dy at 3.51 Å
Co ×6 at 0.8221 0.1997 0.5000; neighbours 4 P at 2.25–2.33 Å, 5 Co at 2.60–2.65 Å, 3 Dy at 2.97–3.00 Å
Co ×6 at 0.6419 0.1251 0.0000; neighbours 4 P at 2.22–2.33 Å, 5 Co at 2.59–2.74 Å, 3 Dy at 2.98–3.09 Å
Co ×3 at 0.7147 0.7147 0.0000; neighbours 4 P at 2.19–2.22 Å, 6 Co at 2.60–2.67 Å, 2 Dy at 3.01 Å
Co ×1 at 0.0000 0.0000 0.5000; neighbours 3 P at 2.16 Å, 6 Dy at 2.88 Å
P ×3 at 0.3665 0.3665 0.5000; neighbours 7 Co at 2.23–2.33 Å, 2 Dy at 2.83 Å
P ×6 at 0.8340 0.3148 0.0000; neighbours 7 Co at 2.19–2.58 Å, 3 Dy at 2.80–3.65 Å
P ×3 at 0.8196 0.8196 0.5000; neighbours 5 Co at 2.16–2.26 Å, 4 Dy at 2.86 Å
Volume 454.0 Å³ per formula unit, formation energy -0.912 eV/atom
Same arrangement of atoms: La5Ru19P12, Dy5Ru19P12, Ce5Ru19P12, Ho5Ni19P12

---

KMg14C
Space group P1 (No. 1), 16 atoms in the conventional cell
Cell: a = 6.197 Å, b = 6.221 Å, c = 10.208 Å, α = 100.48 °, β = 94.43 °, γ = 100.00 °
K ×1 at 0.0264 0.2598 0.9849; neighbours 15 Mg at 3.37–4.24 Å
Mg ×1 at 0.9232 0.7125 0.8441; neighbours 9 Mg at 2.91–3.48 Å, 2 K at 3.37–3.52 Å
Mg ×1 at 0.9319 0.5455 0.3425; neighbours 10 Mg at 3.10–3.27 Å, 1 K at 3.89 Å
Mg ×1 at 0.4306 0.8117 0.8434; neighbours 11 Mg at 3.10–3.48 Å, 2 K at 4.20 Å
Mg ×1 at 0.4409 0.6683 0.3607; neighbours 1 C at 2.21 Å, 10 Mg at 3.01–3.42 Å
Mg ×1 at 0.4943 0.3270 0.8357; neighbours 9 Mg at 2.99–3.49 Å, 2 K at 3.38–3.65 Å
Mg ×1 at 0.3615 0.1481 0.3859; neighbours 1 C at 2.20 Å, 10 Mg at 2.98–3.48 Å
Mg ×1 at 0.6989 0.0272 0.6399; neighbours 11 Mg at 2.99–3.48 Å, 1 K at 3.83 Å
Mg ×1 at 0.6581 0.6972 0.1002; neighbours 1 C at 2.20 Å, 10 Mg at 3.05–3.27 Å, 2 K at 3.93–4.24 Å
Mg ×1 at 0.6623 0.5103 0.5878; neighbours 10 Mg at 2.91–3.48 Å
Mg ×1 at 0.5579 0.2017 0.1333; neighbours 1 C at 2.17 Å, 8 Mg at 2.98–3.41 Å, 2 K at 3.37–3.62 Å
Mg ×1 at 0.1353 0.4039 0.6113; neighbours 11 Mg at 3.11–3.33 Å, 1 K at 4.15 Å
Mg ×1 at 0.8392 0.0432 0.3549; neighbours 1 C at 2.21 Å, 11 Mg at 3.05–3.48 Å
Mg ×1 at 0.1520 0.9030 0.6015; neighbours 11 Mg at 3.07–3.49 Å
Mg ×1 at 0.1783 0.8129 0.1343; neighbours 1 C at 2.18 Å, 9 Mg at 3.00–3.48 Å, 2 K at 3.43–3.63 Å
C ×1 at 0.5092 0.9276 0.2394; neighbours 6 Mg at 2.17–2.21 Å
Volume 378.7 Å³ per formula unit, formation energy 0.131 eV/atom

---

Hg2N2O3
Space group P4_12_12 (No. 92), 140 atoms in the conventional cell
Cell: a = 15.352 Å, c = 9.009 Å
Hg ×4 at 0.4351 0.5649 0.7500; neighbours 2 N at 2.03 Å
Hg ×4 at 0.5893 0.5893 0.0000; neighbours 2 N at 2.05 Å
Hg ×8 at 0.6058 0.0323 0.4245; neighbours 2 N at 2.04 Å
Hg ×8 at 0.6136 0.6757 0.6646; neighbours 2 N at 2.05 Å, 1 O at 2.73 Å
Hg ×8 at 0.0294 0.2592 0.3337; neighbours 2 N at 2.04 Å
Hg ×8 at 0.8215 0.6781 0.5905; neighbours 2 N at 2.04 Å
N ×4 at 0.2550 0.2550 0.5000; neighbours 3 O at 1.24–1.26 Å
N ×8 at 0.6498 0.5253 0.1712; neighbours 4 Hg at 2.03–2.05 Å
N ×4 at 0.2020 0.7980 0.2500; neighbours 4 Hg at 2.04 Å
N ×8 at 0.3604 0.0710 0.7941; neighbours 4 Hg at 2.04 Å
N ×8 at 0.8628 0.4574 0.4342; neighbours 3 O at 1.25 Å
N ×8 at 0.6692 0.4600 0.6536; neighbours 3 O at 1.24–1.26 Å
O ×8 at 0.8567 0.4048 0.3287; neighbours 1 N at 1.25 Å
O ×8 at 0.2436 0.8131 0.8494; neighbours 1 N at 1.26 Å
O ×8 at 0.6125 0.2987 0.8713; neighbours 1 N at 1.24 Å
O ×8 at 0.0138 0.6949 0.2041; neighbours 1 N at 1.25 Å, 1 Hg at 2.73 Å
O ×4 at 0.3019 0.6981 0.7500; neighbours 1 N at 1.24 Å
O ×8 at 0.0734 0.5465 0.0203; neighbours 1 N at 1.25 Å
O ×8 at 0.4872 0.6054 0.4221; neighbours 1 N at 1.26 Å
O ×8 at 0.6997 0.5085 0.7542; neighbours 1 N at 1.26 Å
Volume 106.2 Å³ per formula unit, formation energy -0.028 eV/atom